# Crystal structures (calculated, ±5 kJ/mol per atom)

### SrV2As2O10
Space group Cc (No. 9), 120 atoms in the conventional cell
Cell: a = 25.221 Å, b = 4.665 Å, c = 17.626 Å, β = 134.15 °
Sr ×4 at 0.0009 0.1704 0.2513; neighbours 10 O at 2.49–3.02 Å
Sr ×4 at 0.7421 0.1972 0.2487; neighbours 8 O at 2.49–3.31 Å
V ×4 at 0.1759 0.7295 0.4785; neighbours 6 O at 1.60–2.18 Å
V ×4 at 0.8259 0.7239 0.0237; neighbours 6 O at 1.59–2.19 Å
V ×4 at 0.0487 0.4690 0.6281; neighbours 6 O at 1.60–2.18 Å
V ×4 at 0.9490 0.4853 0.8713; neighbours 6 O at 1.61–2.17 Å
As ×4 at 0.8089 0.2173 0.1388; neighbours 4 O at 1.67–1.71 Å
As ×4 at 0.6924 0.7231 0.3602; neighbours 4 O at 1.67–1.71 Å
As ×4 at 0.5792 0.4939 0.0224; neighbours 4 O at 1.67–1.69 Å
As ×4 at 0.9203 0.9722 0.4770; neighbours 4 O at 1.67–1.70 Å
O ×4 at 0.8510 0.3187 0.2615; neighbours 1 As at 1.68 Å, 1 V at 2.01 Å, 1 Sr at 2.65 Å
O ×4 at 0.6504 0.8502 0.2399; neighbours 1 As at 1.69 Å, 1 V at 2.03 Å, 1 Sr at 2.74 Å
O ×4 at 0.6604 0.5495 0.0599; neighbours 1 As at 1.68 Å, 1 V at 2.01 Å, 1 Sr at 2.91 Å
O ×4 at 0.8413 0.0514 0.4441; neighbours 1 As at 1.68 Å, 1 V at 2.00 Å, 1 Sr at 2.56 Å
O ×4 at 0.9563 0.6414 0.2942; neighbours 1 V at 1.61 Å, 2 Sr at 2.80–3.02 Å
O ×4 at 0.0417 0.6590 0.2052; neighbours 1 V at 1.60 Å, 2 Sr at 2.84–2.93 Å
O ×4 at 0.0989 0.4373 0.9002; neighbours 1 V at 1.60 Å, 1 Sr at 2.70 Å
O ×4 at 0.9015 0.4516 0.5999; neighbours 1 V at 1.59 Å, 1 Sr at 2.68 Å
O ×4 at 0.8642 0.0389 0.1344; neighbours 1 As at 1.67 Å, 1 V at 2.07 Å, 1 Sr at 2.57 Å
O ×4 at 0.1373 0.0463 0.3655; neighbours 1 As at 1.67 Å, 1 V at 2.10 Å, 1 Sr at 2.56 Å
O ×4 at 0.0161 0.8260 0.9066; neighbours 1 As at 1.67 Å, 1 V at 2.08 Å, 1 Sr at 2.49 Å
O ×4 at 0.9843 0.8114 0.5943; neighbours 1 As at 1.67 Å, 1 V at 2.05 Å, 1 Sr at 2.50 Å
O ×4 at 0.7393 0.0196 0.1062; neighbours 1 As at 1.69 Å, 1 V at 1.99 Å, 1 Sr at 2.60 Å
O ×4 at 0.7588 0.5092 0.3897; neighbours 1 As at 1.69 Å, 1 V at 2.01 Å, 1 Sr at 2.65 Å
O ×4 at 0.6077 0.3063 0.1272; neighbours 1 As at 1.69 Å, 1 V at 1.97 Å, 1 Sr at 2.49 Å
O ×4 at 0.8892 0.7856 0.3716; neighbours 1 As at 1.67 Å, 1 V at 1.97 Å, 1 Sr at 3.31 Å
O ×4 at 0.2761 0.9829 0.5621; neighbours 1 As at 1.71 Å, 2 V at 2.04–2.18 Å
O ×4 at 0.2264 0.4832 0.9402; neighbours 1 As at 1.71 Å, 2 V at 2.06–2.19 Å
O ×4 at 0.0405 0.6921 0.5113; neighbours 1 As at 1.69 Å, 2 V at 2.04–2.18 Å
O ×4 at 0.4592 0.2116 0.9887; neighbours 1 As at 1.70 Å, 2 V at 2.03–2.17 Å
Volume 186.0 Å³ per formula unit, formation energy -3269 kJ/mol

### ScPb3
Space group I4/mmm (No. 139), 8 atoms in the conventional cell
Cell: a = 4.471 Å, c = 10.484 Å
Sc ×2 at 0.0000 0.0000 0.0000; neighbours 12 Pb at 3.16–3.44 Å
Pb ×4 at 0.0000 0.5000 0.2500; neighbours 8 Pb at 3.16–3.44 Å, 4 Sc at 3.44 Å
Pb ×2 at 0.0000 0.0000 0.5000; neighbours 4 Sc at 3.16 Å, 8 Pb at 3.44 Å
Volume 104.8 Å³ per formula unit, formation energy -65 kJ/mol

### Na2Mn3H2C8P2O18
Space group P2_1/c (No. 14), 70 atoms in the conventional cell
Cell: a = 5.830 Å, b = 10.553 Å, c = 15.273 Å, β = 103.75 °
Na ×4 at 0.3112 0.7491 0.1808; neighbours 6 O at 2.28–2.52 Å
Mn ×4 at 0.8271 0.5539 0.2381; neighbours 6 O at 2.10–2.25 Å
Mn ×2 at 0.0000 0.0000 0.5000; neighbours 6 O at 2.10–2.29 Å
P ×4 at 0.8783 0.6885 0.4573; neighbours 3 O at 1.49–1.58 Å, 1 C at 1.76 Å
H ×4 at 0.0522 0.5696 0.5705; neighbours 1 O at 0.99 Å
C ×4 at 0.1729 0.3450 0.2631; neighbours 2 O at 1.25 Å, 1 C at 1.54 Å
C ×4 at 0.3112 0.4650 0.2491; neighbours 2 O at 1.24 Å, 1 C at 1.54 Å
C ×4 at 0.5254 0.5341 0.0461; neighbours 2 O at 1.24–1.27 Å, 1 C at 1.55 Å
C ×4 at 0.6073 0.6074 0.4301; neighbours 1 P at 1.76 Å
O ×4 at 0.9129 0.8240 0.4364; neighbours 1 P at 1.49 Å, 1 Mn at 2.10 Å
O ×4 at 0.9040 0.5844 0.3882; neighbours 1 P at 1.56 Å, 1 Mn at 2.25 Å
O ×4 at 0.0522 0.6590 0.5515; neighbours 1 H at 0.99 Å, 1 P at 1.58 Å, 1 Na at 2.39 Å
O ×4 at 0.9585 0.3593 0.2590; neighbours 1 C at 1.25 Å, 1 Mn at 2.19 Å, 1 Na at 2.31 Å
O ×4 at 0.2864 0.2432 0.2777; neighbours 1 C at 1.25 Å, 1 Mn at 2.10 Å, 1 Na at 2.28 Å
O ×4 at 0.5250 0.4508 0.2523; neighbours 1 C at 1.24 Å, 1 Mn at 2.12 Å, 1 Na at 2.45 Å
O ×4 at 0.1931 0.5653 0.2344; neighbours 1 C at 1.25 Å, 1 Mn at 2.15 Å, 1 Na at 2.28 Å
O ×4 at 0.3535 0.5754 0.0724; neighbours 1 C at 1.24 Å, 1 Mn at 2.24 Å, 1 Na at 2.52 Å
O ×4 at 0.7407 0.5416 0.0875; neighbours 1 C at 1.27 Å, 2 Mn at 2.24–2.29 Å
Volume 456.3 Å³ per formula unit, formation energy -4415 kJ/mol

### Pb4BiPO8
Space group P-1 (No. 2), 28 atoms in the conventional cell
Cell: a = 6.246 Å, b = 7.232 Å, c = 10.746 Å, α = 99.50 °, β = 106.43 °, γ = 90.07 °
Bi ×2 at 0.6823 0.7746 0.6004; neighbours 4 O at 2.06–2.38 Å
P ×2 at 0.7509 0.2970 0.6917; neighbours 4 O at 1.54 Å
Pb ×2 at 0.7338 0.1181 0.9722; neighbours 6 O at 2.23–3.08 Å
Pb ×2 at 0.2241 0.5550 0.7007; neighbours 5 O at 2.21–2.87 Å
Pb ×2 at 0.7345 0.6214 0.9735; neighbours 6 O at 2.30–3.06 Å
Pb ×2 at 0.2261 0.0445 0.6982; neighbours 5 O at 2.19–2.86 Å
O ×2 at 0.9951 0.3171 0.7793; neighbours 1 P at 1.54 Å, 3 Pb at 2.62–2.68 Å
O ×2 at 0.2930 0.8974 0.3981; neighbours 1 P at 1.54 Å, 1 Bi at 2.37 Å
O ×2 at 0.4094 0.6807 0.2215; neighbours 1 P at 1.54 Å, 4 Pb at 2.68–2.87 Å
O ×2 at 0.5079 0.8083 0.7380; neighbours 1 Bi at 2.06 Å, 4 Pb at 2.45–3.08 Å
O ×2 at 0.6396 0.8977 0.0869; neighbours 4 Pb at 2.19–2.34 Å
O ×2 at 0.6490 0.3950 0.0821; neighbours 4 Pb at 2.21–2.30 Å
O ×2 at 0.2892 0.5525 0.3979; neighbours 1 P at 1.54 Å, 1 Bi at 2.38 Å
O ×2 at 0.0102 0.8085 0.7329; neighbours 1 Bi at 2.13 Å, 3 Pb at 2.31–3.07 Å
Volume 229.3 Å³ per formula unit, formation energy -2142 kJ/mol

### K3NdSi6O15
Space group Pbam (No. 55), 100 atoms in the conventional cell
Cell: a = 14.524 Å, b = 15.828 Å, c = 7.259 Å
K ×4 at 0.0378 0.8871 0.0000; neighbours 7 O at 2.83–3.52 Å
K ×4 at 0.0934 0.4381 0.0000; neighbours 7 O at 2.74–3.33 Å
K ×4 at 0.1222 0.2098 0.5000; neighbours 7 O at 2.71–3.09 Å
Nd ×2 at 0.0000 0.5000 0.5000; neighbours 6 O at 2.34–2.36 Å
Nd ×2 at 0.0000 0.0000 0.5000; neighbours 6 O at 2.26–2.38 Å
Si ×8 at 0.7000 0.4609 0.2152; neighbours 4 O at 1.58–1.64 Å
Si ×4 at 0.2799 0.9078 0.5000; neighbours 4 O at 1.58–1.64 Å
Si ×8 at 0.8650 0.3539 0.2120; neighbours 4 O at 1.58–1.65 Å
Si ×4 at 0.3779 0.2884 0.5000; neighbours 4 O at 1.57–1.63 Å
O ×8 at 0.7578 0.3758 0.2702; neighbours 2 Si at 1.64 Å, 1 K at 2.92 Å
O ×4 at 0.2781 0.5172 0.0000; neighbours 2 Si at 1.63 Å, 2 K at 2.96–3.38 Å
O ×8 at 0.5937 0.4483 0.2558; neighbours 1 Si at 1.58 Å, 1 Nd at 2.38 Å, 3 K at 2.83–3.30 Å
O ×4 at 0.1352 0.6779 0.0000; neighbours 2 Si at 1.62 Å
O ×8 at 0.9307 0.4320 0.2457; neighbours 1 Si at 1.58 Å, 1 Nd at 2.36 Å, 2 K at 2.74–2.96 Å
O ×8 at 0.2569 0.4574 0.3183; neighbours 2 Si at 1.62 Å, 1 K at 3.33 Å
O ×4 at 0.1127 0.3943 0.5000; neighbours 1 Si at 1.58 Å, 1 Nd at 2.34 Å, 1 K at 2.92 Å
O ×4 at 0.2694 0.3148 0.5000; neighbours 2 Si at 1.63 Å, 1 K at 2.71 Å
O ×4 at 0.4456 0.3660 0.5000; neighbours 1 Si at 1.57 Å, 1 Nd at 2.26 Å, 1 K at 2.83 Å
O ×8 at 0.3965 0.2311 0.3193; neighbours 2 Si at 1.62 Å, 1 K at 3.52 Å
Volume 417.2 Å³ per formula unit, formation energy -7487 kJ/mol

### Li2CrCl4
Space group C2/c (No. 15), 28 atoms in the conventional cell
Cell: a = 10.108 Å, b = 10.090 Å, c = 7.338 Å, β = 131.92 °
Li ×4 at 0.0000 0.1084 0.7500; neighbours 4 Cl at 2.35–2.37 Å
Li ×4 at 0.0000 0.5000 0.0000; neighbours 6 Cl at 2.49–2.60 Å
Cr ×4 at 0.7500 0.7500 0.5000; neighbours 6 Cl at 2.40–2.78 Å
Cl ×8 at 0.7660 0.5126 0.5250; neighbours 3 Li at 2.35–2.60 Å, 1 Cr at 2.40 Å
Cl ×8 at 0.9849 0.7485 0.4926; neighbours 2 Li at 2.37–2.51 Å, 2 Cr at 2.41–2.78 Å
Volume 139.2 Å³ per formula unit, formation energy -1225 kJ/mol

### MgSiO3
Space group Pna2_1 (No. 33), 40 atoms in the conventional cell
Cell: a = 4.732 Å, b = 10.750 Å, c = 10.175 Å
Mg ×4 at 0.2656 0.5063 0.9751; neighbours 4 O at 1.94 Å
Mg ×4 at 0.7105 0.9813 0.2506; neighbours 5 O at 1.96–2.17 Å
Si ×4 at 0.6181 0.6707 0.2255; neighbours 4 O at 1.59–1.68 Å
Si ×4 at 0.8889 0.3313 0.2102; neighbours 4 O at 1.61–1.65 Å
O ×4 at 0.4652 0.8118 0.2282; neighbours 2 Si at 1.65–1.68 Å, 1 Mg at 2.17 Å
O ×4 at 0.5178 0.5968 0.3547; neighbours 1 Si at 1.61 Å, 2 Mg at 1.94–1.99 Å
O ×4 at 0.9609 0.4041 0.3461; neighbours 1 Si at 1.63 Å, 2 Mg at 1.95–1.96 Å
O ×4 at 0.4510 0.6952 0.7033; neighbours 2 Si at 1.63 Å
O ×4 at 0.9760 0.9039 0.1083; neighbours 1 Si at 1.59 Å, 2 Mg at 1.94–2.09 Å
O ×4 at 0.9795 0.5764 0.6022; neighbours 1 Si at 1.61 Å, 2 Mg at 1.95–2.03 Å
Volume 64.7 Å³ per formula unit, formation energy -1476 kJ/mol

### ZrNi2Sb
Space group P6_3/mmc (No. 194), 8 atoms in the conventional cell
Cell: a = 4.192 Å, c = 8.237 Å
Zr ×2 at 0.6667 0.3333 0.7500; neighbours 8 Ni at 2.74–2.84 Å, 6 Sb at 3.18 Å, 6 Zr at 4.19 Å
Ni ×4 at 0.6667 0.3333 0.4051; neighbours 3 Sb at 2.54 Å, 4 Ni at 2.56–2.88 Å, 4 Zr at 2.74–2.84 Å
Sb ×2 at 0.0000 0.0000 0.0000; neighbours 6 Ni at 2.54 Å, 6 Zr at 3.18 Å
Volume 62.7 Å³ per formula unit, formation energy -255 kJ/mol

# Crystal structure

TcRu3
Space group P6_3/mmc (No. 194), 8 atoms in the conventional cell
Cell: a = 5.412 Å, c = 4.283 Å
Tc ×2; neighbours 12 Ru at 2.65–2.71 Å
Ru ×6; neighbours 4 Tc at 2.65–2.71 Å, 8 Ru at 2.65–2.71 Å
Volume 54.3 Å³ per formula unit, formation energy -23 kJ/mol
Same arrangement of atoms: Ac3Tb, RhAg3, MgTi3, Pr3Er